Relaxed crystal structure (computed, from a machine-learned potential, ±5 kJ/mol per atom)

### Ho3Ag3Ga8
Space group Immm (No. 71), 28 atoms in the conventional cell
Cell: a = 4.251 Å, b = 9.485 Å, c = 12.701 Å
Ho ×2 at 0.5000 0.0000 0.5000
Ho ×4 at 0.5000 0.0000 0.2010
Ga ×8 at 0.5000 0.7170 0.3584
Ga ×8 at 0.0000 0.1306 0.6579
Ag ×2 at 0.0000 0.0000 0.0000
Ag ×4 at 0.0000 0.3055 0.5000
Volume 256.1 Å³ per formula unit, formation energy -719 kJ/mol

* * *

Crystal structures of Ho2AgIn (±0.6 kcal/mol)

A) Fm-3m, 97.4 Å³ per formula unit, energy above the lowest 0.7 kcal/mol; a = 7.305 Å
   Ho (0.750, 0.750, 0.750): 4 In at 3.16 Å, 4 Ag at 3.16 Å, 6 Ho at 3.65 Å
   In (0.000, 0.000, 0.500): 8 Ho at 3.16 Å
   Ag (0.000, 0.000, 0.000): 8 Ho at 3.16 Å
B) P4/mmm, 96.4 Å³ per formula unit, energy above the lowest 0.0 kcal/mol; a = 3.555 Å, c = 7.632 Å
   Ho (0.500, 0.500, 0.764): 4 Ag at 3.09 Å, 4 In at 3.22 Å, 6 Ho at 3.55–4.03 Å
   In (0.000, 0.000, 0.500): 8 Ho at 3.22 Å
   Ag (0.000, 0.000, 0.000): 8 Ho at 3.09 Å, 4 Ag at 3.55 Å

* * *

Crystal structures of HoAgTe2 (±3 kJ/mol)

1) P-42_1m, 113.7 Å³ per formula unit, relative energy 0.0 kJ/mol
   Ho: 6 Te at 3.00–3.09 Å, 4 Ag at 3.64 Å, 2 Ho at 4.58 Å
   Ag: 4 Te at 2.87 Å, 4 Ho at 3.64 Å
   Te: 2 Ag at 2.87 Å, 3 Ho at 3.00–3.09 Å
2) P3m1, 122.9 Å³ per formula unit, relative energy 12.8 kJ/mol
   Ho: 6 Te at 3.01–3.11 Å, 3 Ag at 3.89 Å, 6 Ho at 4.42 Å
   Ag: 4 Te at 2.72–2.81 Å, 3 Ho at 3.89 Å
   Te: 1 Ag at 2.72 Å, 3 Ho at 3.01 Å
   Te: 3 Ag at 2.81 Å, 3 Ho at 3.11 Å